## Relaxed crystal structure (computed, from a machine-learned potential, ±3 kJ/mol per atom)

Fe3O4F2
Space group P1 (No. 1), 18 atoms in the conventional cell
Cell: a = 4.645 Å, b = 5.494 Å, c = 7.460 Å, α = 83.60 °, β = 87.11 °, γ = 86.10 °
Fe ×1 at 0.4945 0.8263 0.6648
Fe ×1 at 0.5244 0.5214 0.0079
Fe ×1 at 0.5232 0.1807 0.3408
Fe ×1 at 0.9886 0.3258 0.6564
Fe ×1 at 0.9733 0.6475 0.3228
Fe ×1 at 0.9944 0.9968 0.0074
O ×1 at 0.8096 0.3608 0.4357
O ×1 at 0.8013 0.7201 0.1006
O ×1 at 0.6966 0.2214 0.0923
O ×1 at 0.6908 0.5406 0.7703
O ×1 at 0.6960 0.8594 0.4483
O ×1 at 0.3051 0.1130 0.5756
O ×1 at 0.3104 0.4757 0.2216
O ×1 at 0.3092 0.7957 0.8943
F ×1 at 0.8023 0.0334 0.7713
F ×1 at 0.1958 0.9702 0.2369
F ×1 at 0.1994 0.6183 0.5610
F ×1 at 0.1852 0.2929 0.8919
Volume 94.3 Å³ per formula unit, formation energy -1556 kJ/mol

---

## Relaxed crystal structures (±5 kJ/mol per atom)

PrYNi4
Space group F-43m (No. 216), 24 atoms in the conventional cell
Cell: a = 7.222 Å
Pr ×4; neighbours 12 Ni at 3.00 Å, 4 Y at 3.13 Å
Y ×4; neighbours 12 Ni at 2.99 Å, 4 Pr at 3.13 Å
Ni ×16; neighbours 6 Ni at 2.54–2.57 Å, 3 Y at 2.99 Å, 3 Pr at 3.00 Å
Volume 94.2 Å³ per formula unit, formation energy -220 kJ/mol
Same arrangement of atoms: ScNi4Sn, TbNdFe4, Be4FeAl, TbHoFe4

K3Mo2HCO13
Space group Pca2_1 (No. 29), 80 atoms in the conventional cell
Cell: a = 11.100 Å, b = 5.951 Å, c = 16.260 Å
K ×4; neighbours 12 O at 2.73–3.51 Å
K ×4; neighbours 10 O at 2.69–3.45 Å
K ×4; neighbours 12 O at 2.69–3.40 Å
Mo ×4; neighbours 7 O at 1.70–2.33 Å
Mo ×4; neighbours 7 O at 1.69–2.33 Å
H ×4; neighbours 1 C at 1.10 Å
C ×4; neighbours 1 H at 1.10 Å, 2 O at 1.25 Å
O ×4; neighbours 1 O at 1.47 Å, 1 Mo at 1.95 Å, 2 K at 2.71–2.86 Å
O ×4; neighbours 1 O at 1.47 Å, 1 Mo at 1.96 Å, 3 K at 2.81–3.03 Å
O ×4; neighbours 1 O at 1.47 Å, 1 Mo at 1.95 Å, 3 K at 2.73–3.44 Å
O ×4; neighbours 1 O at 1.47 Å, 1 Mo at 1.96 Å, 2 K at 2.73–2.77 Å
O ×4; neighbours 1 O at 1.47 Å, 1 Mo at 1.96 Å, 3 K at 2.70–3.51 Å
O ×4; neighbours 1 O at 1.47 Å, 1 Mo at 1.95 Å, 3 K at 2.85–3.33 Å
O ×4; neighbours 1 O at 1.47 Å, 1 Mo at 1.96 Å, 4 K at 2.79–3.45 Å
O ×4; neighbours 1 O at 1.47 Å, 1 Mo at 1.96 Å, 2 K at 2.69 Å
O ×4; neighbours 1 Mo at 1.70 Å, 3 K at 2.89–3.08 Å
O ×4; neighbours 2 Mo at 1.92 Å, 1 K at 2.71 Å
O ×4; neighbours 1 Mo at 1.69 Å, 4 K at 2.79–3.40 Å
O ×4; neighbours 1 C at 1.25 Å, 1 Mo at 2.33 Å, 2 K at 2.73–2.85 Å
O ×4; neighbours 1 C at 1.25 Å, 1 Mo at 2.33 Å, 2 K at 2.75–2.93 Å
Volume 268.5 Å³ per formula unit, formation energy -2818 kJ/mol

Li3Mn2C2P2O14
Space group P-1 (No. 2), 46 atoms in the conventional cell
Cell: a = 7.678 Å, b = 8.176 Å, c = 9.417 Å, α = 111.55 °, β = 100.92 °, γ = 104.15 °
Li ×2; neighbours 4 O at 1.92–2.19 Å
Li ×2; neighbours 5 O at 1.95–2.31 Å
Li ×2; neighbours 4 O at 1.86–2.12 Å
Mn ×2; neighbours 6 O at 1.85–1.94 Å, 1 C at 2.38 Å
Mn ×2; neighbours 6 O at 1.92–2.16 Å, 1 C at 2.35 Å
P ×2; neighbours 4 O at 1.49–1.56 Å
P ×2; neighbours 4 O at 1.51–1.55 Å
C ×2; neighbours 3 O at 1.21–1.34 Å, 1 Mn at 2.38 Å
C ×2; neighbours 3 O at 1.24–1.30 Å, 1 Mn at 2.35 Å
O ×2; neighbours 1 C at 1.30 Å, 1 Mn at 1.92 Å, 1 Li at 2.31 Å
O ×2; neighbours 1 C at 1.32 Å, 1 Mn at 1.92 Å, 1 Li at 2.19 Å
O ×2; neighbours 1 C at 1.24 Å, 2 Li at 1.93 Å
O ×2; neighbours 1 C at 1.34 Å, 1 Mn at 1.94 Å, 2 Li at 2.12–2.15 Å
O ×2; neighbours 1 C at 1.21 Å, 1 Li at 1.86 Å
O ×2; neighbours 1 C at 1.30 Å, 1 Li at 1.92 Å, 1 Mn at 1.97 Å
O ×2; neighbours 1 P at 1.49 Å, 1 Mn at 2.05 Å
O ×2; neighbours 1 P at 1.55 Å, 1 Mn at 1.89 Å, 1 Li at 2.11 Å
O ×2; neighbours 1 P at 1.51 Å, 1 Li at 1.91 Å, 1 Mn at 2.16 Å
O ×2; neighbours 1 P at 1.56 Å, 1 Mn at 1.89 Å, 1 Li at 1.97 Å
O ×2; neighbours 1 P at 1.53 Å, 1 Li at 1.96 Å, 1 Mn at 1.97 Å
O ×2; neighbours 1 P at 1.55 Å, 1 Mn at 1.90 Å
O ×2; neighbours 1 P at 1.55 Å, 1 Mn at 1.92 Å, 1 Li at 2.08 Å
O ×2; neighbours 1 P at 1.54 Å, 1 Mn at 1.85 Å
Volume 253.5 Å³ per formula unit, formation energy -4734 kJ/mol

CuH6CN2O3
Space group P2_1/c (No. 14), 52 atoms in the conventional cell
Cell: a = 5.608 Å, b = 10.563 Å, c = 7.281 Å, β = 96.17 °
Cu ×4; neighbours 2 N at 1.98–2.00 Å, 3 O at 1.98–2.25 Å
H ×4; neighbours 1 N at 1.02 Å
H ×4; neighbours 1 N at 1.02 Å
H ×4; neighbours 1 N at 1.02 Å
H ×4; neighbours 1 N at 1.02 Å
H ×4; neighbours 1 N at 1.02 Å
H ×4; neighbours 1 N at 1.02 Å
C ×4; neighbours 3 O at 1.26–1.30 Å
N ×4; neighbours 3 H at 1.02 Å, 1 Cu at 2.00 Å
N ×4; neighbours 3 H at 1.02 Å, 1 Cu at 1.98 Å
O ×4; neighbours 1 C at 1.30 Å, 1 Cu at 1.98 Å
O ×4; neighbours 1 C at 1.26 Å, 1 Cu at 2.25 Å
O ×4; neighbours 1 C at 1.30 Å, 1 Cu at 2.02 Å
Volume 107.2 Å³ per formula unit, formation energy -912 kJ/mol

Hg3AlO2F6
Space group R-3m (No. 166), 36 atoms in the conventional cell
Cell: a = 7.251 Å, c = 10.112 Å
Al ×3; neighbours 6 F at 1.79 Å
Hg ×9; neighbours 2 O at 2.16 Å, 6 F at 2.43–2.66 Å
O ×6; neighbours 3 Hg at 2.16 Å
F ×18; neighbours 1 Al at 1.79 Å, 3 Hg at 2.43–2.66 Å
Volume 153.5 Å³ per formula unit, formation energy -2231 kJ/mol

CaCo2O5
Space group Pmmn (No. 59), 16 atoms in the conventional cell
Cell: a = 3.417 Å, b = 11.150 Å, c = 5.068 Å
Ca ×2; neighbours 8 O at 2.37–2.47 Å
Co ×4; neighbours 5 O at 1.68–1.96 Å
O ×2; neighbours 2 Co at 1.84 Å, 2 Ca at 2.37 Å
O ×4; neighbours 3 Co at 1.87–1.96 Å, 1 Ca at 2.47 Å
O ×4; neighbours 1 Co at 1.68 Å, 2 Ca at 2.41 Å
Volume 96.5 Å³ per formula unit, formation energy -1130 kJ/mol

V2Ga5
Space group P4/mbm (No. 127), 14 atoms in the conventional cell
Cell: a = 8.915 Å, c = 2.685 Å
V ×4; neighbours 10 Ga at 2.63–2.73 Å, 2 V at 2.68 Å
Ga ×8; neighbours 6 Ga at 2.68–2.93 Å, 4 V at 2.68–2.73 Å
Ga ×2; neighbours 4 V at 2.63 Å, 6 Ga at 2.68 Å
Volume 106.7 Å³ per formula unit, formation energy -192 kJ/mol
Same arrangement of atoms: Li2Sn5, Pd2Hg5, Mn2Hg5, Ti2In5

Ba3Ho
Space group I4/mmm (No. 139), 8 atoms in the conventional cell
Cell: a = 5.933 Å, c = 11.494 Å
Ba ×4; neighbours 8 Ba at 4.13–4.20 Å, 4 Ho at 4.13 Å
Ba ×2; neighbours 8 Ba at 4.13 Å, 4 Ho at 4.20 Å
Ho ×2; neighbours 12 Ba at 4.13–4.20 Å
Volume 202.3 Å³ per formula unit, formation energy 100 kJ/mol
Same arrangement of atoms: Fe3Au, La3Pm, Rb3Y, LiGa3